Crystal structures (calculated, ±0.7 kcal/mol per atom)

### Cu10V12O33
Space group P1 (No. 1), 55 atoms in the conventional cell
Cell: a = 5.187 Å, b = 10.602 Å, c = 13.334 Å, α = 70.21 °, β = 84.69 °, γ = 77.32 °
V ×1 at 0.3200 0.7646 0.5589; neighbours 5 O at 1.70–2.06 Å
V ×1 at 0.7558 0.4870 0.1891; neighbours 6 O at 1.71–2.20 Å, 1 V at 2.78 Å
V ×1 at 0.0360 0.0563 0.8726; neighbours 5 O at 1.69–2.06 Å
V ×1 at 0.5478 0.7497 0.0569; neighbours 4 O at 1.64–1.84 Å, 1 V at 2.78 Å
V ×1 at 0.8243 0.3471 0.7587; neighbours 6 O at 1.65–2.30 Å
V ×1 at 0.2374 0.0715 0.4247; neighbours 6 O at 1.71–2.39 Å
V ×1 at 0.7969 0.9337 0.5394; neighbours 6 O at 1.69–2.08 Å
V ×1 at 0.1595 0.5925 0.3082; neighbours 4 O at 1.68–1.88 Å
V ×1 at 0.4022 0.2376 0.9338; neighbours 5 O at 1.65–2.09 Å
V ×1 at 0.0633 0.9205 0.1429; neighbours 4 O at 1.68–1.86 Å
V ×1 at 0.1823 0.5270 0.8027; neighbours 5 O at 1.70–1.95 Å
V ×1 at 0.7386 0.2552 0.4285; neighbours 5 O at 1.61–2.46 Å
Cu ×1 at 0.7078 0.4214 0.9744; neighbours 3 O at 1.88–2.33 Å
Cu ×1 at 0.3112 0.9088 0.7187; neighbours 3 O at 1.88–2.07 Å
Cu ×1 at 0.8921 0.5878 0.5559; neighbours 4 O at 1.93–2.05 Å
Cu ×1 at 0.1461 0.2467 0.1697; neighbours 4 O at 1.97–2.15 Å
Cu ×1 at 0.7264 0.8390 0.3498; neighbours 2 O at 1.89–1.93 Å
Cu ×1 at 0.1743 0.6066 0.9897; neighbours 3 O at 1.85–2.22 Å
Cu ×1 at 0.2917 0.1834 0.6170; neighbours 3 O at 1.91–2.29 Å
Cu ×1 at 0.7723 0.8194 0.8083; neighbours 4 O at 1.92–2.06 Å
Cu ×1 at 0.3857 0.4723 0.5512; neighbours 4 O at 1.89–2.09 Å
Cu ×1 at 0.7051 0.1208 0.2431; neighbours 4 O at 1.87–2.31 Å
O ×1 at 0.0310 0.9390 0.8134; neighbours 1 V at 1.69 Å, 2 Cu at 1.88–2.06 Å
O ×1 at 0.5263 0.6545 0.5055; neighbours 1 V at 1.70 Å, 2 Cu at 1.97–2.09 Å
O ×1 at 0.8781 0.4078 0.0970; neighbours 1 V at 1.71 Å, 2 Cu at 1.88–1.97 Å
O ×1 at 0.1446 0.9483 0.5735; neighbours 3 V at 1.95–2.05 Å, 1 Cu at 2.07 Å
O ×1 at 0.4839 0.5824 0.2755; neighbours 2 V at 1.69–2.05 Å
O ×1 at 0.7398 0.1887 0.8744; neighbours 3 V at 1.84–1.96 Å
O ×1 at 0.5165 0.9070 0.4552; neighbours 1 Cu at 1.93 Å, 3 V at 1.95–2.06 Å
O ×1 at 0.8580 0.6670 0.0987; neighbours 2 V at 1.70–2.04 Å, 1 Cu at 2.22 Å
O ×1 at 0.0839 0.2145 0.7356; neighbours 2 V at 1.81–2.06 Å, 1 Cu at 1.91 Å
O ×1 at 0.4024 0.8645 0.1337; neighbours 2 V at 1.74–1.84 Å
O ×1 at 0.5291 0.4215 0.8550; neighbours 1 Cu at 1.91 Å, 3 V at 1.95–2.10 Å
O ×1 at 0.0795 0.2195 0.4634; neighbours 2 V at 1.80–1.82 Å, 1 Cu at 2.29 Å
O ×1 at 0.5416 0.8330 0.9282; neighbours 1 V at 1.64 Å, 1 Cu at 1.93 Å
O ×1 at 0.9560 0.5034 0.7067; neighbours 2 V at 1.82–1.92 Å, 1 Cu at 1.93 Å
O ×1 at 0.3576 0.1395 0.2989; neighbours 1 V at 1.71 Å, 2 Cu at 1.88–1.98 Å
O ×1 at 0.6671 0.8704 0.6630; neighbours 1 V at 1.69 Å, 2 Cu at 1.92 Å
O ×1 at 0.1211 0.5425 0.4416; neighbours 1 V at 1.68 Å, 2 Cu at 1.94–1.97 Å
O ×1 at 0.4342 0.2277 0.0580; neighbours 1 V at 1.65 Å, 1 Cu at 2.04 Å
O ×1 at 0.0113 0.7716 0.5124; neighbours 2 V at 1.75–1.96 Å, 1 Cu at 2.05 Å
O ×1 at 0.0407 0.4770 0.2704; neighbours 2 V at 1.71–1.88 Å
O ×1 at 0.3088 0.0912 0.9355; neighbours 2 V at 1.72–1.87 Å
O ×1 at 0.9762 0.7755 0.2559; neighbours 2 V at 1.86–1.88 Å, 1 Cu at 1.89 Å
O ×1 at 0.0916 0.3517 0.8857; neighbours 3 V at 1.81–2.30 Å, 1 Cu at 2.33 Å
O ×1 at 0.5587 0.1242 0.5132; neighbours 3 V at 1.84–2.39 Å, 1 Cu at 2.02 Å
O ×1 at 0.4210 0.6019 0.0838; neighbours 2 V at 1.74–2.20 Å, 1 Cu at 1.85 Å
O ×1 at 0.5878 0.3743 0.6748; neighbours 1 V at 1.65 Å, 1 Cu at 1.89 Å
O ×1 at 0.9450 0.0427 0.3926; neighbours 3 V at 1.73–2.46 Å, 1 Cu at 2.26 Å
O ×1 at 0.9941 0.6258 0.8699; neighbours 1 V at 1.70 Å, 2 Cu at 1.85–2.05 Å
O ×1 at 0.6422 0.3896 0.4630; neighbours 1 V at 1.61 Å, 1 Cu at 1.95 Å
O ×1 at 0.0068 0.0717 0.1651; neighbours 1 V at 1.69 Å, 2 Cu at 1.87–2.15 Å
O ×1 at 0.9493 0.9419 0.0230; neighbours 2 V at 1.68–2.03 Å
O ×1 at 0.3203 0.6733 0.6929; neighbours 2 V at 1.72–1.95 Å
O ×1 at 0.6913 0.3118 0.2921; neighbours 2 V at 1.73–1.98 Å, 1 Cu at 2.31 Å
Volume 672.9 Å³ per formula unit, formation energy −2316 kcal/mol

### Cu2V18O45
Space group P1 (No. 1), 65 atoms in the conventional cell
Cell: a = 8.582 Å, b = 9.827 Å, c = 13.621 Å, α = 86.29 °, β = 74.57 °, γ = 67.41 °
V: neighbours 4 to 6 O at 1.57–2.68 Å, 0 to 1 V at 2.73 Å
Cu: neighbours 3 to 4 O at 1.89–2.13 Å
O: neighbours 1 to 3 V at 1.57–2.68 Å, 0 to 1 Cu at 1.89–2.13 Å
Volume 1021.5 Å³ per formula unit, formation energy −3249 kcal/mol

### CuV4O11
Space group P1 (No. 1), 16 atoms in the conventional cell
Cell: a = 3.567 Å, b = 7.154 Å, c = 7.706 Å, α = 72.28 °, β = 77.63 °, γ = 86.10 °
V ×1 at 0.8749 0.8530 0.1813; neighbours 6 O at 1.64–2.35 Å
V ×1 at 0.4736 0.5518 0.0553; neighbours 6 O at 1.65–2.30 Å
V ×1 at 0.2740 0.5296 0.4998; neighbours 6 O at 1.62–2.32 Å
V ×1 at 0.7338 0.8804 0.5853; neighbours 6 O at 1.63–2.22 Å
Cu ×1 at 0.5956 0.2133 0.8368; neighbours 5 O at 1.89–2.42 Å
O ×1 at 0.5030 0.3298 0.0314; neighbours 1 V at 1.65 Å, 1 Cu at 1.89 Å
O ×1 at 0.5679 0.6993 0.8372; neighbours 2 V at 1.67–1.97 Å
O ×1 at 0.9426 0.5975 0.1128; neighbours 3 V at 1.88–2.04 Å
O ×1 at 0.7838 0.9982 0.3275; neighbours 2 V at 1.72–1.88 Å
O ×1 at 0.3586 0.3866 0.3683; neighbours 2 V at 1.62–2.30 Å
O ×1 at 0.3701 0.7701 0.2138; neighbours 4 V at 1.87–2.32 Å
O ×1 at 0.7741 0.6226 0.4786; neighbours 4 V at 1.88–2.35 Å
O ×1 at 0.2077 0.3785 0.7200; neighbours 1 V at 1.69 Å, 2 Cu at 1.95–2.42 Å
O ×1 at 0.2049 0.8168 0.5780; neighbours 3 V at 1.70–2.29 Å
O ×1 at 0.9328 0.0146 0.9738; neighbours 1 V at 1.64 Å, 1 Cu at 1.99 Å
O ×1 at 0.6756 0.0761 0.6541; neighbours 1 V at 1.63 Å, 1 Cu at 1.91 Å
Volume 183.0 Å³ per formula unit, formation energy −784 kcal/mol

### CuV2O6
Space group P-1 (No. 2), 9 atoms in the conventional cell
Cell: a = 3.542 Å, b = 4.833 Å, c = 6.509 Å, α = 70.52 °, β = 87.10 °, γ = 70.58 °
V ×2 at 0.1792 0.6090 0.6575; neighbours 6 O at 1.66–2.66 Å
Cu ×1 at 0.0000 0.0000 0.0000; neighbours 6 O at 1.91–2.47 Å
O ×2 at 0.0281 0.9351 0.7257; neighbours 2 V at 1.69–2.66 Å, 1 Cu at 1.91 Å
O ×2 at 0.2868 0.3117 0.8899; neighbours 1 V at 1.66 Å, 2 Cu at 2.01–2.47 Å
O ×2 at 0.3097 0.3897 0.4306; neighbours 3 V at 1.85–2.04 Å
Volume 98.8 Å³ per formula unit, formation energy −418 kcal/mol

### Cu34V30O95
Space group P-1 (No. 2), 159 atoms in the conventional cell
Cell: a = 12.753 Å, b = 12.769 Å, c = 13.966 Å, α = 63.07 °, β = 89.25 °, γ = 60.14 °
V: neighbours 6 O at 1.67–2.25 Å
Cu: neighbours 4 to 6 O at 1.94–2.24 Å
O: neighbours 1 to 6 V at 1.67–2.25 Å, 0 to 2 Cu at 1.94–2.24 Å
Volume 1690.9 Å³ per formula unit, formation energy −6546 kcal/mol

### Cu2V6O15
Space group P1 (No. 1), 23 atoms in the conventional cell
Cell: a = 3.638 Å, b = 7.793 Å, c = 10.025 Å, α = 74.55 °, β = 89.92 °, γ = 76.52 °
V ×1 at 0.3351 0.3346 0.0909; neighbours 6 O at 1.62–2.22 Å
V ×1 at 0.8818 0.2414 0.8741; neighbours 6 O at 1.64–2.24 Å
V ×1 at 0.2872 0.4283 0.4050; neighbours 5 O at 1.63–1.98 Å
V ×1 at 0.7123 0.5763 0.5928; neighbours 5 O at 1.63–1.95 Å
V ×1 at 0.1108 0.7845 0.1129; neighbours 6 O at 1.68–2.29 Å
V ×1 at 0.6729 0.6620 0.9129; neighbours 6 O at 1.63–2.20 Å
Cu ×1 at 0.4141 0.0650 0.6475; neighbours 4 O at 1.86–2.47 Å
Cu ×1 at 0.5494 0.9122 0.3429; neighbours 4 O at 1.88–2.18 Å
O ×1 at 0.4338 0.1363 0.2044; neighbours 1 V at 1.62 Å, 1 Cu at 1.88 Å
O ×1 at 0.0037 0.9986 0.0055; neighbours 2 V at 1.68–1.95 Å
O ×1 at 0.3953 0.2051 0.4622; neighbours 1 V at 1.63 Å, 1 Cu at 1.88 Å
O ×1 at 0.8134 0.3784 0.0454; neighbours 4 V at 1.88–2.24 Å
O ×1 at 0.9102 0.1934 0.7238; neighbours 1 V at 1.64 Å, 2 Cu at 2.12–2.47 Å
O ×1 at 0.2632 0.4778 0.2253; neighbours 3 V at 1.74–2.29 Å
O ×1 at 0.3724 0.2608 0.9159; neighbours 3 V at 1.88–1.98 Å
O ×1 at 0.7562 0.4902 0.4259; neighbours 3 V at 1.90–1.95 Å
O ×1 at 0.2434 0.5148 0.5748; neighbours 3 V at 1.90–1.98 Å
O ×1 at 0.6375 0.7309 0.0878; neighbours 3 V at 1.90–1.96 Å
O ×1 at 0.7436 0.5168 0.7789; neighbours 3 V at 1.80–2.04 Å
O ×1 at 0.0980 0.8087 0.2742; neighbours 1 V at 1.68 Å, 2 Cu at 2.16–2.18 Å
O ×1 at 0.1921 0.6227 0.9597; neighbours 4 V at 1.88–2.22 Å
O ×1 at 0.5995 0.8001 0.5384; neighbours 1 V at 1.63 Å, 1 Cu at 1.91 Å
O ×1 at 0.5742 0.8611 0.7988; neighbours 1 V at 1.63 Å, 1 Cu at 1.86 Å
Volume 265.9 Å³ per formula unit, formation energy −1149 kcal/mol